## Relaxed crystal structure (computed, machine-learned potential, ±0.03 eV/atom)

Na2FeBAsO7
Space group P2_1/m (No. 11), 24 atoms in the conventional cell
Cell: a = 5.227 Å, b = 6.807 Å, c = 8.941 Å, β = 92.69 °
Na ×4; neighbours 6 O at 2.20–2.92 Å
Fe ×2; neighbours 6 O at 1.88–2.05 Å
B ×2; neighbours 3 O at 1.29–1.41 Å
As ×2; neighbours 4 O at 1.66–1.71 Å
O ×2; neighbours 1 B at 1.29 Å, 2 Na at 2.20 Å
O ×2; neighbours 1 B at 1.40 Å, 1 Fe at 1.91 Å, 2 Na at 2.41 Å
O ×2; neighbours 1 B at 1.41 Å, 1 Fe at 1.88 Å, 2 Na at 2.34 Å
O ×4; neighbours 1 As at 1.66 Å, 1 Fe at 2.05 Å, 1 Na at 2.43 Å
O ×2; neighbours 1 As at 1.69 Å, 1 Fe at 1.92 Å, 2 Na at 2.44 Å
O ×2; neighbours 1 As at 1.71 Å, 1 Fe at 1.92 Å, 2 Na at 2.92 Å
Volume 158.9 Å³ per formula unit, formation energy -1.849 eV/atom

## BAs polymorphs (±1.3 kJ/mol)

A) P6_3mc, 27.1 Å³ per formula unit, energy above the lowest 2.3 kJ/mol
   B: 4 As at 2.06–2.08 Å
   As: 4 B at 2.06–2.08 Å

B) F-43m, 27.1 Å³ per formula unit, energy above the lowest 0.0 kJ/mol
   B: 4 As at 2.06 Å
   As: 4 B at 2.06 Å

## BAsO4 polymorphs (±7 meV/atom)

1) I-4, 67.0 Å³ per formula unit, relative energy 0 meV/atom; a = 4.439 Å, c = 6.799 Å
   B (0.000, 0.500, 0.750): 4 O at 1.47 Å
   As (0.500, 0.500, 0.500): 4 O at 1.68 Å
   O (0.775, 0.661, 0.632): 1 B at 1.47 Å, 1 As at 1.68 Å

2) P3_121, 60.8 Å³ per formula unit, relative energy 24 meV/atom; a = 4.526 Å, c = 10.282 Å
   B (0.541, 0.000, 0.333): 4 O at 1.47 Å
   As (0.544, 0.000, 0.833): 4 O at 1.67 Å
   O (0.279, 0.878, 0.705): 1 B at 1.47 Å, 1 As at 1.68 Å
   O (0.688, 0.605, 0.112): 1 B at 1.47 Å, 1 As at 1.67 Å

## Relaxed crystal structures (±5 kJ/mol per atom)

Na6Mn2B4AsO16
Space group C2/c (No. 15), 116 atoms in the conventional cell
Cell: a = 13.733 Å, b = 13.829 Å, c = 9.620 Å, β = 134.26 °
Na ×8 at 0.7656 0.8698 0.7257; neighbours 7 O at 2.31–3.03 Å
Na ×4 at 0.0000 0.1041 0.7500; neighbours 8 O at 2.28–3.01 Å
Na ×8 at 0.2272 0.8749 0.1947; neighbours 6 O at 2.31–2.72 Å
Na ×4 at 0.0000 0.3457 0.2500; neighbours 6 O at 2.33–2.50 Å
Mn ×4 at 0.0000 0.5000 0.0000; neighbours 6 O at 1.89 Å
Mn ×4 at 0.7500 0.7500 0.0000; neighbours 6 O at 1.89 Å
B ×8 at 0.9980 0.7108 0.0761; neighbours 3 O at 1.37 Å
B ×8 at 0.6696 0.0413 0.4177; neighbours 3 O at 1.37 Å
As ×4 at 0.0000 0.8692 0.7500; neighbours 4 O at 1.65–1.71 Å
O ×8 at 0.9596 0.6343 0.9556; neighbours 1 B at 1.37 Å, 1 Mn at 1.90 Å, 3 Na at 2.31–3.03 Å
O ×8 at 0.8590 0.8044 0.6030; neighbours 1 As at 1.65 Å, 3 Na at 2.41–2.50 Å
O ×8 at 0.6581 0.0217 0.2668; neighbours 1 B at 1.37 Å, 1 Mn at 1.90 Å, 2 Na at 2.32–2.43 Å
O ×8 at 0.6122 0.9788 0.4548; neighbours 1 B at 1.37 Å, 1 Mn at 1.89 Å, 2 Na at 2.33–2.42 Å
O ×8 at 0.0064 0.9571 0.6312; neighbours 1 As at 1.71 Å, 3 Na at 2.36–2.72 Å
O ×8 at 0.9004 0.7732 0.0290; neighbours 1 B at 1.38 Å, 1 Mn at 1.91 Å, 2 Na at 2.28–2.49 Å
O ×8 at 0.1335 0.7323 0.2283; neighbours 1 B at 1.38 Å, 1 Mn at 1.90 Å, 3 Na at 2.31–3.01 Å
O ×8 at 0.7496 0.1164 0.5426; neighbours 1 B at 1.37 Å, 1 Mn at 1.89 Å, 2 Na at 2.32–2.50 Å
Volume 327.1 Å³ per formula unit, formation energy -5939 kJ/mol

K3Sn
Space group Fm-3m (No. 225), 16 atoms in the conventional cell
Cell: a = 8.701 Å
K ×8 at 0.2500 0.7500 0.7500; neighbours 10 K at 3.77–4.35 Å, 4 Sn at 3.77 Å
K ×4 at 0.0000 0.0000 0.5000; neighbours 8 K at 3.77 Å
Sn ×4 at 0.0000 0.0000 0.0000; neighbours 8 K at 3.77 Å
Volume 164.7 Å³ per formula unit, formation energy -21 kJ/mol

Co3Si6N11
Space group Pc (No. 7), 40 atoms in the conventional cell
Cell: a = 4.748 Å, b = 9.494 Å, c = 9.790 Å, β = 94.32 °
Co ×2 at 0.9753 0.9953 0.6250; neighbours 4 N at 1.95–2.01 Å
Co ×2 at 0.0754 0.5198 0.2752; neighbours 5 N at 1.92–2.22 Å, 1 Si at 2.35 Å
Co ×2 at 0.0665 0.2330 0.4363; neighbours 5 N at 1.94–2.06 Å
Si ×2 at 0.4633 0.4625 0.5855; neighbours 4 N at 1.73–1.74 Å
Si ×2 at 0.4645 0.0466 0.4297; neighbours 4 N at 1.71–1.76 Å
Si ×2 at 0.4483 0.1825 0.7236; neighbours 4 N at 1.70–1.74 Å
Si ×2 at 0.4825 0.3223 0.2928; neighbours 4 N at 1.71–1.75 Å
Si ×2 at 0.9548 0.3375 0.1199; neighbours 4 N at 1.67–1.79 Å, 1 Co at 2.35 Å
Si ×2 at 0.9636 0.1129 0.8881; neighbours 4 N at 1.68–1.82 Å
N ×2 at 0.3604 0.3560 0.7162; neighbours 2 Si at 1.70–1.73 Å, 1 Co at 1.92 Å
N ×2 at 0.3242 0.1614 0.3081; neighbours 2 Si at 1.71 Å, 1 Co at 1.94 Å
N ×2 at 0.3083 0.1077 0.5710; neighbours 2 Si at 1.72–1.74 Å, 2 Co at 2.01–2.06 Å
N ×2 at 0.3232 0.4068 0.4252; neighbours 2 Si at 1.74 Å, 2 Co at 2.06–2.11 Å
N ×2 at 0.8230 0.4923 0.5900; neighbours 2 Si at 1.73–1.75 Å, 1 Co at 2.10 Å
N ×2 at 0.8360 0.0572 0.4423; neighbours 2 Si at 1.76–1.82 Å, 2 Co at 1.95–2.00 Å
N ×2 at 0.7991 0.1415 0.7325; neighbours 2 Si at 1.68–1.71 Å, 1 Co at 1.97 Å
N ×2 at 0.8455 0.3337 0.2907; neighbours 2 Si at 1.73–1.79 Å, 2 Co at 1.95–2.09 Å
N ×2 at 0.3132 0.3820 0.1410; neighbours 3 Si at 1.73–1.75 Å, 1 Co at 2.22 Å
N ×2 at 0.3197 0.1092 0.8692; neighbours 3 Si at 1.71–1.74 Å
N ×2 at 0.8847 0.8135 0.5376; neighbours 2 Si at 1.67–1.69 Å, 1 Co at 1.96 Å
Volume 220.0 Å³ per formula unit, formation energy -811 kJ/mol

NaCu6BiTi8O24
Space group Pm-3 (No. 200), 40 atoms in the conventional cell
Cell: a = 7.371 Å
Na ×1 at 0.5000 0.5000 0.5000; neighbours 12 O at 2.62 Å
Ti ×8 at 0.7460 0.7460 0.7460; neighbours 6 O at 1.93–1.98 Å
Cu ×3 at 0.5000 0.0000 0.0000; neighbours 4 O at 1.97 Å
Cu ×3 at 0.0000 0.5000 0.5000; neighbours 4 O at 1.95 Å
Bi ×1 at 0.0000 0.0000 0.0000; neighbours 12 O at 2.59 Å
O ×12 at 0.5000 0.8063 0.6808; neighbours 2 Ti at 1.93 Å, 1 Cu at 1.95 Å, 1 Na at 2.62 Å
O ×12 at 0.0000 0.6979 0.8208; neighbours 1 Cu at 1.97 Å, 2 Ti at 1.98 Å, 1 Bi at 2.59 Å
Volume 400.6 Å³ per formula unit, formation energy -9198 kJ/mol

Sr4MgFe4O11
Space group P1 (No. 1), 20 atoms in the conventional cell
Cell: a = 5.489 Å, b = 6.827 Å, c = 7.021 Å, α = 75.95 °, β = 89.82 °, γ = 89.21 °
Sr ×1 at 0.0027 0.7425 0.7519; neighbours 11 O at 2.51–3.22 Å
Sr ×1 at 0.9889 0.2487 0.2594; neighbours 10 O at 2.63–3.30 Å
Sr ×1 at 0.5013 0.0300 0.9660; neighbours 9 O at 2.47–3.16 Å
Sr ×1 at 0.4961 0.3968 0.5992; neighbours 8 O at 2.33–2.89 Å
Mg ×1 at 0.5033 0.7001 0.2617; neighbours 5 O at 1.98–2.09 Å
Fe ×1 at 0.5004 0.9547 0.5311; neighbours 5 O at 1.87–2.00 Å
Fe ×1 at 0.4996 0.5095 0.9889; neighbours 6 O at 1.94–2.11 Å
Fe ×1 at 0.9986 0.2633 0.7330; neighbours 5 O at 1.95–2.00 Å
Fe ×1 at 0.0014 0.7363 0.2604; neighbours 5 O at 1.96–2.03 Å
O ×1 at 0.7389 0.9036 0.3324; neighbours 2 Fe at 1.97–2.00 Å, 1 Mg at 2.06 Å, 3 Sr at 2.68–3.22 Å
O ×1 at 0.7545 0.0901 0.6528; neighbours 2 Fe at 1.97–1.99 Å, 4 Sr at 2.47–3.00 Å
O ×1 at 0.2466 0.7116 0.0612; neighbours 2 Fe at 1.97–2.09 Å, 1 Mg at 1.98 Å, 2 Sr at 2.52–2.55 Å
O ×1 at 0.2400 0.3422 0.9079; neighbours 2 Fe at 1.98–2.01 Å, 4 Sr at 2.50–2.97 Å
O ×1 at 0.2471 0.0903 0.6564; neighbours 2 Fe at 1.95–1.98 Å, 4 Sr at 2.46–3.08 Å
O ×1 at 0.2565 0.8935 0.3450; neighbours 2 Fe at 1.96–1.99 Å, 1 Mg at 2.06 Å, 3 Sr at 2.76–3.12 Å
O ×1 at 0.7563 0.3341 0.9100; neighbours 2 Fe at 1.95–2.00 Å, 4 Sr at 2.47–3.07 Å
O ×1 at 0.7617 0.7022 0.0636; neighbours 2 Fe at 1.97–2.11 Å, 1 Mg at 1.98 Å, 3 Sr at 2.51–3.30 Å
O ×1 at 0.9969 0.4953 0.4955; neighbours 2 Fe at 2.00–2.03 Å, 4 Sr at 2.63–2.89 Å
O ×1 at 0.5061 0.7042 0.7138; neighbours 2 Fe at 1.87–2.06 Å, 4 Sr at 2.42–3.16 Å
O ×1 at 0.5030 0.3916 0.2690; neighbours 1 Fe at 1.94 Å, 1 Mg at 2.09 Å, 3 Sr at 2.33–3.00 Å
Volume 255.2 Å³ per formula unit, formation energy -4467 kJ/mol

Tb2Cl2O
Space group C2/m (No. 12), 10 atoms in the conventional cell
Cell: a = 6.218 Å, b = 3.589 Å, c = 9.040 Å, β = 90.28 °
Tb ×4 at 0.6677 0.5000 0.6394; neighbours 3 O at 2.43 Å, 3 Cl at 2.72 Å
Cl ×4 at 0.6643 0.5000 0.1648; neighbours 3 Tb at 2.72 Å
O ×2 at 0.0000 0.5000 0.5000; neighbours 6 Tb at 2.43 Å
Volume 100.9 Å³ per formula unit, formation energy -1247 kJ/mol

ErFe4Ge2
Space group P4_2/mnm (No. 136), 14 atoms in the conventional cell
Cell: a = 7.250 Å, c = 3.852 Å
Er ×2 at 0.5000 0.5000 0.0000; neighbours 6 Ge at 2.92 Å, 12 Fe at 3.15–3.27 Å, 2 Er at 3.85 Å
Fe ×8 at 0.4086 0.8537 0.5000; neighbours 4 Ge at 2.44–3.25 Å, 6 Fe at 2.50–2.69 Å, 3 Er at 3.15–3.27 Å
Ge ×4 at 0.2148 0.7852 0.0000; neighbours 8 Fe at 2.44–3.25 Å, 3 Er at 2.92 Å
Volume 101.2 Å³ per formula unit, formation energy -209 kJ/mol

CuPbDyS3
Space group Cmcm (No. 63), 24 atoms in the conventional cell
Cell: a = 3.903 Å, b = 12.799 Å, c = 10.131 Å
Dy ×4 at 0.5000 0.5000 0.0000; neighbours 6 S at 2.72 Å
Cu ×4 at 0.5000 0.0304 0.7500; neighbours 4 S at 2.33–2.39 Å
Pb ×4 at 0.0000 0.2466 0.7500; neighbours 8 S at 2.98–3.52 Å
S ×8 at 0.5000 0.1392 0.9342; neighbours 1 Cu at 2.33 Å, 2 Dy at 2.73 Å, 3 Pb at 3.03–3.52 Å
S ×4 at 0.5000 0.4227 0.7500; neighbours 2 Cu at 2.39 Å, 2 Dy at 2.72 Å, 2 Pb at 2.98 Å
Volume 126.5 Å³ per formula unit, formation energy -736 kJ/mol

## Relaxed crystal structure (±0.7 kcal/mol per atom)

### Na3MnBAsO7
Space group P2_1/m (No. 11), 26 atoms in the conventional cell
Cell: a = 5.174 Å, b = 7.037 Å, c = 8.776 Å, β = 92.02 °
Na ×2 at 0.2294 0.2500 0.5769; neighbours 6 O at 2.28–2.82 Å
Na ×4 at 0.7461 0.0053 0.7526; neighbours 7 O at 2.28–2.86 Å
Mn ×2 at 0.2165 0.7500 0.8297; neighbours 6 O at 1.92–2.20 Å
B ×2 at 0.2816 0.7500 0.5645; neighbours 3 O at 1.33–1.40 Å
As ×2 at 0.2804 0.2500 0.9192; neighbours 4 O at 1.67–1.70 Å
O ×2 at 0.6840 0.2500 0.5848; neighbours 1 B at 1.33 Å, 4 Na at 2.28–2.82 Å
O ×2 at 0.0417 0.7500 0.6336; neighbours 1 B at 1.40 Å, 1 Mn at 1.92 Å, 3 Na at 2.28–2.60 Å
O ×2 at 0.4772 0.7500 0.6791; neighbours 1 B at 1.40 Å, 1 Mn at 1.92 Å, 3 Na at 2.35–2.76 Å
O ×2 at 0.6018 0.2500 0.9679; neighbours 1 As at 1.70 Å, 1 Mn at 1.98 Å, 2 Na at 2.68 Å
O ×2 at 0.8745 0.7500 0.9162; neighbours 1 As at 1.68 Å, 1 Mn at 1.95 Å, 2 Na at 2.38 Å
O ×4 at 0.2102 0.0612 0.8099; neighbours 1 As at 1.67 Å, 1 Mn at 2.20 Å, 3 Na at 2.44–2.86 Å
Volume 159.7 Å³ per formula unit, formation energy -638 kcal/mol

## LiBa3As2O8 polymorphs (±2 kcal/mol)

A) P1, 208.7 Å³ per formula unit, energy above the lowest 0.0 kcal/mol; a = 5.661 Å, b = 5.740 Å, c = 7.315 Å, α = 85.2 °, β = 89.4 °, γ = 61.8 °
   Ba: 10 to 11 O at 2.56–3.38 Å
   Li: 5 O at 1.98–2.46 Å
   As: 4 O at 1.67–1.94 Å
   O: 1 As at 1.67–1.94 Å, 3 to 4 Ba at 2.56–3.38 Å, 0 to 1 Li at 1.98–2.46 Å
B) Cm, 212.4 Å³ per formula unit, energy above the lowest 29.5 kcal/mol; a = 10.610 Å, b = 5.567 Å, c = 8.605 Å, β = 123.3 °
   Ba: 9 to 10 O at 2.64–3.41 Å
   Li: 3 O at 1.92 Å
   As: 4 O at 1.68–1.93 Å
   O: 0 to 1 Li at 1.92 Å, 1 As at 1.68–1.93 Å, 2 to 4 Ba at 2.64–3.41 Å
C) Cm, 207.5 Å³ per formula unit, energy above the lowest 16.1 kcal/mol; a = 10.119 Å, b = 5.651 Å, c = 8.166 Å, β = 117.3 °
   Ba: 10 to 11 O at 2.59–3.57 Å
   Li: 6 O at 1.97–2.30 Å, 2 As at 2.27–2.32 Å
   As: 4 O at 1.66–1.98 Å, 1 Li at 2.27–2.32 Å
   O: 1 As at 1.66–1.98 Å, 3 to 4 Ba at 2.59–3.57 Å, 0 to 1 Li at 1.97–2.30 Å
D) P1, 224.1 Å³ per formula unit, energy above the lowest 26.5 kcal/mol; a = 5.473 Å, b = 6.156 Å, c = 7.646 Å, α = 78.5 °, β = 69.3 °, γ = 69.0 °
   Ba: 7 to 9 O at 2.52–3.54 Å
   Li: 4 O at 1.90–2.04 Å
   As: 4 O at 1.68–1.94 Å
   O: 1 As at 1.68–1.94 Å, 0 to 1 Li at 1.90–2.04 Å, 2 to 4 Ba at 2.52–3.54 Å

## Ba3AsN polymorphs (±0.8 kcal/mol)

1) Pm-3m, 156.1 Å³ per formula unit, energy above the lowest 0.8 kcal/mol; a = 5.384 Å
   Ba (0.000, 0.500, 0.500): 2 N at 2.69 Å, 4 As at 3.81 Å
   As (0.000, 0.000, 0.000): 12 Ba at 3.81 Å
   N (0.500, 0.500, 0.500): 6 Ba at 2.69 Å

2) Pm, 154.4 Å³ per formula unit, energy above the lowest 0.0 kcal/mol; a = 5.333 Å, b = 5.282 Å, c = 5.482 Å, β = 91.2 °
   Ba (0.869, 0.500, 0.590): 2 N at 2.54–2.94 Å, 4 As at 3.68–3.84 Å
   Ba (0.405, 0.500, 0.058): 2 N at 2.56–2.82 Å, 4 As at 3.57–4.06 Å
   Ba (0.953, 0.000, 0.107): 2 N at 2.67 Å, 4 As at 3.59–4.15 Å
   As (0.391, 0.000, 0.619): 12 Ba at 3.57–4.15 Å
   N (0.882, 0.500, 0.127): 6 Ba at 2.54–2.94 Å

## Relaxed crystal structure (±0.7 kcal/mol per atom)

### Ba2Mn3As2O2
Space group I4/mmm (No. 139), 18 atoms in the conventional cell
Cell: a = 4.245 Å, c = 19.692 Å
Ba ×4 at 0.5000 0.5000 0.0877
Mn ×2 at 0.0000 0.0000 0.0000
Mn ×4 at 0.5000 0.0000 0.2500
As ×4 at 0.0000 0.0000 0.1741
O ×4 at 0.5000 0.0000 0.5000
Volume 177.4 Å³ per formula unit, formation energy -341 kcal/mol

## BaHAsO4 polymorphs (±5 kJ/mol)

A) Pbca, 102.1 Å³ per formula unit, relative energy 0.0 kJ/mol
   Ba: 9 O at 2.65–3.06 Å
   As: 4 O at 1.66–1.75 Å
   H: 1 O at 1.01 Å
   O: 1 As at 1.66–1.75 Å, 2 to 3 Ba at 2.65–3.06 Å, 0 to 1 H at 1.01 Å

B) P2_1, 99.4 Å³ per formula unit, relative energy 1.4 kJ/mol
   Ba: 9 to 10 O at 2.62–3.39 Å
   As: 4 O at 1.65–1.77 Å
   H: 1 O at 0.99–1.02 Å
   O: 1 As at 1.65–1.77 Å, 2 to 3 Ba at 2.62–3.39 Å, 0 to 1 H at 0.99–1.02 Å

## Isostructural BaX2As2, X = Cr, Mn, Fe, Co and Zn, I4/mmm (No. 139) (±0.05 eV per atom)

| compound | a (Å) | c (Å) | X–As distance (Å) | energy of formation (eV per formula unit) |
| --- | --- | --- | --- | --- |
| BaCr2As2 | 3.987 | 13.430 | 2.49 | −3.12 |
| BaMn2As2 | 4.173 | 13.358 | 2.57 | −4.49 |
| BaFe2As2 | 3.939 | 12.952 | 2.39 | −3.16 |
| BaCo2As2 | 3.902 | 12.752 | 2.34 | −3.62 |
| BaZn2As2 | 4.100 | 13.484 | 2.56 | −4.12 |